# Crystal structures (calculated, from a machine-learned potential, ±5 kJ/mol per atom)

La2Ni2Zn
Space group Immm (No. 71), 10 atoms in the conventional cell
Cell: a = 4.381 Å, b = 5.493 Å, c = 8.581 Å
La ×4; neighbours 6 Ni at 2.93–3.09 Å, 4 Zn at 3.24–3.38 Å, 8 La at 3.42–5.16 Å
Zn ×2; neighbours 4 Ni at 2.60 Å, 8 La at 3.24–3.38 Å
Ni ×4; neighbours 2 Zn at 2.60 Å, 2 Ni at 2.70–2.80 Å, 6 La at 2.93–3.09 Å
Volume 103.3 Å³ per formula unit, formation energy -156 kJ/mol

K2Na2MgNd2Nb2O10
Space group P1 (No. 1), 19 atoms in the conventional cell
Cell: a = 5.624 Å, b = 5.681 Å, c = 8.654 Å, α = 84.71 °, β = 89.81 °, γ = 89.93 °
K ×1; neighbours 8 O at 2.54–3.19 Å
K ×1; neighbours 9 O at 2.73–3.55 Å
Na ×1; neighbours 5 O at 2.18–2.48 Å
Na ×1; neighbours 6 O at 2.16–3.04 Å
Nd ×1; neighbours 8 O at 2.42–2.70 Å
Nd ×1; neighbours 8 O at 2.42–2.66 Å
Mg ×1; neighbours 4 O at 2.08–2.12 Å
Nb ×1; neighbours 5 O at 1.83–1.99 Å
Nb ×1; neighbours 5 O at 1.93–2.02 Å
O ×1; neighbours 1 Nb at 1.93 Å, 1 Na at 2.18 Å, 2 Nd at 2.42 Å, 2 K at 3.02–3.55 Å
O ×1; neighbours 1 Nb at 2.02 Å, 1 Na at 2.24 Å, 2 Nd at 2.42–2.46 Å, 2 K at 2.71–3.01 Å
O ×1; neighbours 1 Nb at 1.96 Å, 1 Na at 2.16 Å, 4 K at 2.54–3.17 Å
O ×1; neighbours 1 Nb at 1.96 Å, 1 Mg at 2.08 Å, 2 Nd at 2.51–2.58 Å, 1 Na at 3.03 Å
O ×1; neighbours 1 Nb at 1.96 Å, 1 Mg at 2.09 Å, 2 Nd at 2.51–2.58 Å, 1 Na at 3.03 Å
O ×1; neighbours 1 Nb at 1.83 Å, 2 Na at 2.48–3.04 Å, 4 K at 2.73–3.19 Å
O ×1; neighbours 1 Nb at 2.02 Å, 1 Na at 2.24 Å, 2 Nd at 2.42–2.46 Å, 2 K at 2.69–3.00 Å
O ×1; neighbours 1 Nb at 1.93 Å, 1 Na at 2.18 Å, 2 Nd at 2.42 Å, 1 K at 3.04 Å
O ×1; neighbours 1 Nb at 1.99 Å, 1 Mg at 2.12 Å, 1 Na at 2.23 Å, 2 Nd at 2.65–2.69 Å, 1 K at 3.45 Å
O ×1; neighbours 1 Nb at 1.99 Å, 1 Mg at 2.12 Å, 1 Na at 2.23 Å, 2 Nd at 2.66–2.70 Å, 1 K at 3.43 Å
Volume 275.3 Å³ per formula unit, formation energy -4831 kJ/mol

AgSe3I
Space group Pmna (No. 53), 20 atoms in the conventional cell
Cell: a = 14.903 Å, b = 4.573 Å, c = 8.173 Å
Ag ×4; neighbours 2 Se at 2.67 Å, 2 I at 2.80 Å
Se ×8; neighbours 2 Se at 2.35–2.39 Å, 1 Ag at 2.67 Å
Se ×4; neighbours 2 Se at 2.35 Å
I ×4; neighbours 2 Ag at 2.80 Å
Volume 139.3 Å³ per formula unit, formation energy -70 kJ/mol

PdGeO3
Space group Pm-3m (No. 221), 5 atoms in the conventional cell
Cell: a = 3.699 Å
Ge ×1; neighbours 6 O at 1.85 Å
Pd ×1
O ×3; neighbours 2 Ge at 1.85 Å
Volume 50.6 Å³ per formula unit, formation energy -341 kJ/mol

FeW2Cl10
Space group C2/c (No. 15), 52 atoms in the conventional cell
Cell: a = 6.077 Å, b = 16.699 Å, c = 11.795 Å, β = 100.26 °
Fe ×4; neighbours 6 Cl at 2.41–2.57 Å
W ×4; neighbours 6 Cl at 2.35–2.46 Å, 1 W at 2.65 Å
W ×4; neighbours 6 Cl at 2.28–2.46 Å, 1 W at 2.65 Å
Cl ×8; neighbours 2 W at 2.35 Å
Cl ×8; neighbours 1 W at 2.35 Å, 1 Fe at 2.57 Å
Cl ×8; neighbours 1 W at 2.28 Å
Cl ×8; neighbours 1 Fe at 2.42 Å, 1 W at 2.46 Å
Cl ×8; neighbours 1 Fe at 2.41 Å, 1 W at 2.46 Å
Volume 294.5 Å³ per formula unit, formation energy -1281 kJ/mol

Ba2CePrO6
Space group Pn-3 (No. 201), 40 atoms in the conventional cell
Cell: a = 8.766 Å
Ba ×2; neighbours 12 O at 3.09 Å
Ba ×6; neighbours 12 O at 2.73–3.47 Å
Ce ×4; neighbours 6 O at 2.23 Å
Pr ×4; neighbours 6 O at 2.21 Å
O ×24; neighbours 1 Pr at 2.21 Å, 1 Ce at 2.23 Å, 4 Ba at 2.73–3.47 Å
Volume 168.4 Å³ per formula unit, formation energy -3236 kJ/mol

Rb3HoV2O8
Space group P-3m1 (No. 164), 14 atoms in the conventional cell
Cell: a = 5.972 Å, c = 7.778 Å
Rb ×2; neighbours 10 O at 2.71–3.27 Å
Rb ×1; neighbours 12 O at 3.14–3.46 Å
Ho ×1; neighbours 6 O at 2.25 Å
V ×2; neighbours 4 O at 1.65–1.74 Å
O ×2; neighbours 1 V at 1.65 Å, 4 Rb at 2.71–3.46 Å
O ×6; neighbours 1 V at 1.74 Å, 1 Ho at 2.25 Å, 4 Rb at 2.99–3.27 Å
Volume 240.2 Å³ per formula unit, formation energy -3699 kJ/mol

Yb2PdCu
Space group Fm-3m (No. 225), 16 atoms in the conventional cell
Cell: a = 6.921 Å
Yb ×8; neighbours 4 Cu at 3.00 Å, 4 Pd at 3.00 Å, 6 Yb at 3.46 Å
Cu ×4; neighbours 8 Yb at 3.00 Å
Pd ×4; neighbours 8 Yb at 3.00 Å
Volume 82.9 Å³ per formula unit, formation energy -161 kJ/mol